Polymorphs of Ti3In (calculated, from a machine-learned potential, ±3 kJ/mol)

1) Fm-3m, 71.8 Å³ per formula unit, energy above the lowest 47.9 kJ/mol; a = 6.599 Å
   Ti (0.250, 0.250, 0.750): 10 Ti at 2.86–3.30 Å, 4 In at 2.86 Å
   Ti (0.500, 0.000, 0.500): 8 Ti at 2.86 Å, 6 In at 3.30 Å
   In (0.000, 0.500, 0.000): 14 Ti at 2.86–3.30 Å
2) I4/mmm, 71.9 Å³ per formula unit, energy above the lowest 1.2 kJ/mol; a = 4.049 Å, c = 8.767 Å
   Ti (0.000, 0.500, 0.250): 8 Ti at 2.86–2.98 Å, 4 In at 2.98 Å
   Ti (0.000, 0.000, 0.500): 4 In at 2.86 Å, 8 Ti at 2.98 Å
   In (0.000, 0.000, 0.000): 12 Ti at 2.86–2.98 Å
3) P6_3/mmc, 71.9 Å³ per formula unit, energy above the lowest 0.0 kJ/mol; a = 5.897 Å, c = 4.772 Å
   Ti (0.166, 0.332, 0.250): 8 Ti at 2.93–2.96 Å, 4 In at 2.94 Å
   In (0.333, 0.667, 0.750): 12 Ti at 2.94 Å
4) Pm-3m, 71.6 Å³ per formula unit, energy above the lowest 5.2 kJ/mol; a = 4.153 Å
   Ti (0.500, 0.000, 0.000): 4 In at 2.94 Å, 8 Ti at 2.94 Å
   In (0.500, 0.500, 0.500): 12 Ti at 2.94 Å


Polymorphs of Ti3N (±7 meV/atom)

A) I4/mmm, 53.9 Å³ per formula unit, relative energy 22 meV/atom; a = 3.017 Å, c = 11.837 Å
   Ti (0.500, 0.500, 0.175): 1 N at 2.07 Å, 4 Ti at 2.78 Å
   Ti (0.000, 0.000, 0.000): 4 N at 2.13 Å
   N (0.000, 0.000, 0.500): 6 Ti at 2.07–2.13 Å

B) Immm, 55.2 Å³ per formula unit, relative energy 0 meV/atom; a = 3.040 Å, b = 4.087 Å, c = 8.888 Å
   Ti (0.000, 0.500, 0.659): 2 N at 2.07 Å, 1 Ti at 2.82 Å
   Ti (0.500, 0.000, 0.500): 2 N at 2.04 Å
   N (0.500, 0.500, 0.500): 6 Ti at 2.04–2.07 Å


Polymorphs of Ti3N2 (±3 kJ/mol)

a) R-3c, 55.4 Å³ per formula unit, energy above the lowest 8.5 kJ/mol; a = 5.158 Å, c = 14.427 Å
   Ti (0.010, 0.343, 0.417): 4 N at 2.06–2.12 Å, 2 Ti at 2.89 Å
   N (0.667, 0.333, 0.493): 6 Ti at 2.06–2.12 Å
b) Cmce, 55.6 Å³ per formula unit, energy above the lowest 0.0 kJ/mol; a = 3.017 Å, b = 5.133 Å, c = 14.367 Å
   Ti (0.500, 0.836, 0.834): 3 N at 2.05–2.08 Å, 2 Ti at 2.86 Å
   Ti (0.500, 0.500, 0.000): 6 N at 2.11–2.13 Å
   N (0.500, 0.166, 0.914): 6 Ti at 2.05–2.13 Å